Relaxed crystal structure (calculated, ±0.05 eV per atom)

### Li4Ca3Si2N6
Space group C2/m (No. 12), 30 atoms in the conventional cell
Cell: a = 5.763 Å, b = 9.676 Å, c = 5.952 Å, β = 90.48 °
Li ×8 at 0.8609 0.1759 0.6252
Ca ×4 at 0.0000 0.3150 0.0000
Ca ×2 at 0.0000 0.5000 0.5000
Si ×4 at 0.3822 0.5000 0.1698
N ×8 at 0.7148 0.6494 0.7094
N ×4 at 0.3065 0.5000 0.8679
Volume 165.9 Å³ per formula unit, formation energy -16.59 eV per formula unit